## Crystal structures of Nb3WSe8 (calculated, machine-learned potential, ±8 kJ/mol)

a) Cm, 253.1 Å³ per formula unit, relative energy 0.0 kJ/mol; a = 12.812 Å, b = 3.394 Å, c = 11.777 Å, β = 98.8 °
   Nb: 6 Se at 2.54–2.62 Å
   W: 6 Se at 2.54–2.56 Å
   Se: 0 to 2 W at 2.54–2.56 Å, 1 to 3 Nb at 2.54–2.62 Å

b) Cm, 252.8 Å³ per formula unit, relative energy 4.3 kJ/mol; a = 25.342 Å, b = 3.397 Å, c = 5.890 Å, β = 94.5 °
   Nb: 6 Se at 2.57–2.61 Å
   W: 6 Se at 2.53–2.55 Å
   Se: 0 to 2 W at 2.53–2.55 Å, 1 to 3 Nb at 2.57–2.61 Å